## Relaxed crystal structures (calculated, ±0.03 eV/atom)

### CdVO3
Space group Pnma (No. 62), 20 atoms in the conventional cell
Cell: a = 5.275 Å, b = 7.602 Å, c = 5.241 Å
V ×4 at 0.5000 0.0000 0.5000
Cd ×4 at 0.4630 0.2500 0.0057
O ×8 at 0.7847 0.9534 0.6933
O ×4 at 0.9687 0.7500 0.0905
Volume 52.5 Å³ per formula unit, formation energy -2.038 eV/atom

---

### CdV2O10
Space group C2/c (No. 15), 52 atoms in the conventional cell
Cell: a = 14.108 Å, b = 9.106 Å, c = 6.819 Å, β = 110.97 °
V ×8 at 0.5963 0.5430 0.1874
Cd ×4 at 0.7500 0.7500 0.0000
O ×8 at 0.6362 0.7059 0.1470
O ×8 at 0.6986 0.5599 0.8069
O ×8 at 0.4444 0.5518 0.0752
O ×8 at 0.0946 0.3765 0.6658
O ×8 at 0.0954 0.6061 0.9911
Volume 204.5 Å³ per formula unit, formation energy -1.442 eV/atom

---

### CdV3O7
Space group Pmmn (No. 59), 22 atoms in the conventional cell, origin choice 2
Cell: a = 5.367 Å, b = 10.146 Å, c = 5.517 Å
V ×2 at 0.2500 0.7500 0.8330
V ×4 at 0.2500 0.4702 0.8915
Cd ×2 at 0.7500 0.7500 0.6502
O ×2 at 0.2500 0.7500 0.5406
O ×4 at 0.2500 0.4068 0.6220
O ×8 at 0.9942 0.3861 0.0894
Volume 150.2 Å³ per formula unit, formation energy -2.259 eV/atom